Polymorphs of Li4MnP2O9 (calculated, machine-learned potential, ±10 kJ/mol)

A) P2/c, 161.7 Å³ per formula unit, relative energy 22.6 kJ/mol; a = 12.409 Å, b = 6.991 Å, c = 18.844 Å, β = 98.5 °
   Li: 4 to 6 O at 1.84–2.44 Å
   Mn: 6 O at 1.84–1.92 Å
   P: 4 O at 1.51–1.57 Å
   O: 0 to 1 P at 1.51–1.57 Å, 0 to 2 Mn at 1.84–1.92 Å, 1 to 3 Li at 1.84–2.44 Å
B) C2/m, 159.7 Å³ per formula unit, relative energy 0.0 kJ/mol; a = 13.943 Å, b = 6.668 Å, c = 6.873 Å, β = 91.0 °
   Li: 5 to 6 O at 1.80–2.41 Å
   Mn: 6 O at 1.82–1.91 Å
   P: 4 O at 1.50–1.57 Å
   O: 0 to 1 P at 1.50–1.57 Å, 2 to 3 Li at 1.80–2.41 Å, 0 to 2 Mn at 1.82–1.91 Å
C) Pbca, 164.7 Å³ per formula unit, relative energy 51.0 kJ/mol; a = 6.613 Å, b = 14.234 Å, c = 13.995 Å
   Li: 4 to 5 O at 1.94–2.35 Å
   Mn: 6 O at 1.81–1.92 Å
   P: 4 O at 1.51–1.56 Å
   O: 0 to 1 P at 1.51–1.56 Å, 1 to 3 Li at 1.94–2.35 Å, 0 to 2 Mn at 1.81–1.92 Å


Polymorphs of Li2Mn2P3O12 (±3 kcal/mol)

1) P-1, 212.2 Å³ per formula unit, energy above the lowest 6.7 kcal/mol; a = 8.125 Å, b = 8.131 Å, c = 8.591 Å, α = 89.4 °, β = 63.1 °, γ = 60.6 °
   Li: 4 to 5 O at 1.84–2.46 Å
   Mn: 6 O at 1.86–2.19 Å
   P: 4 O at 1.48–1.60 Å
   O: 1 P at 1.48–1.60 Å, 1 Mn at 1.86–2.19 Å, 0 to 2 Li at 1.84–2.46 Å
2) P2_1/c, 205.0 Å³ per formula unit, energy above the lowest 0.0 kcal/mol; a = 8.195 Å, b = 8.353 Å, c = 14.318 Å, β = 123.2 °
   Li: 4 to 5 O at 1.85–2.34 Å
   Mn: 6 O at 1.83–2.33 Å
   P: 4 O at 1.50–1.55 Å
   O: 1 P at 1.50–1.55 Å, 1 Mn at 1.83–2.33 Å, 0 to 1 Li at 1.85–2.34 Å
3) P1, 204.9 Å³ per formula unit, energy above the lowest 2.3 kcal/mol; a = 8.179 Å, b = 8.342 Å, c = 12.016 Å, α = 90.0 °, β = 91.6 °, γ = 90.3 °
   Li: 4 to 5 O at 1.85–2.47 Å
   Mn: 6 O at 1.83–2.55 Å
   P: 4 O at 1.49–1.56 Å
   O: 1 P at 1.49–1.56 Å, 1 Mn at 1.83–2.55 Å, 0 to 2 Li at 1.85–2.47 Å
4) P-1, 210.1 Å³ per formula unit, energy above the lowest 9.6 kcal/mol; a = 8.110 Å, b = 8.111 Å, c = 8.552 Å, α = 89.3 °, β = 62.2 °, γ = 61.3 °
   Li: 4 to 5 O at 1.85–2.41 Å
   Mn: 6 O at 1.85–2.22 Å
   P: 4 O at 1.51–1.56 Å
   O: 1 P at 1.51–1.56 Å, 0 to 2 Li at 1.85–2.41 Å, 1 Mn at 1.85–2.22 Å


Crystal structure (±0.03 eV per atom)

LiMnP4O12
Space group P2_1/c (No. 14), 72 atoms in the conventional cell
Cell: a = 6.908 Å, b = 8.931 Å, c = 15.518 Å, β = 115.60 °
Li ×4 at 0.0037 0.4527 0.1209; neighbours 3 O at 1.87 Å
Mn ×4 at 0.4893 0.3086 0.6047; neighbours 5 O at 1.88–2.07 Å
P ×4 at 0.9790 0.7866 0.0549; neighbours 4 O at 1.46–1.60 Å
P ×4 at 0.5982 0.9605 0.7269; neighbours 4 O at 1.48–1.57 Å
P ×4 at 0.3626 0.7940 0.5463; neighbours 4 O at 1.47–1.59 Å
P ×4 at 0.9315 0.0126 0.1859; neighbours 4 O at 1.46–1.60 Å
O ×4 at 0.5212 0.7133 0.5196; neighbours 1 P at 1.51 Å, 1 Mn at 1.91 Å
O ×4 at 0.4899 0.8268 0.6566; neighbours 2 P at 1.57 Å
O ×4 at 0.1605 0.0890 0.2334; neighbours 2 P at 1.57 Å
O ×4 at 0.8128 0.7729 0.9516; neighbours 1 P at 1.52 Å, 1 Mn at 1.91 Å
O ×4 at 0.5308 0.9462 0.8062; neighbours 1 P at 1.50 Å, 1 Mn at 1.90 Å
O ×4 at 0.8025 0.1711 0.9522; neighbours 2 P at 1.59 Å
O ×4 at 0.0165 0.6616 0.1211; neighbours 1 P at 1.46 Å, 1 Li at 1.87 Å
O ×4 at 0.4432 0.6070 0.8218; neighbours 1 P at 1.48 Å, 1 Mn at 2.07 Å
O ×4 at 0.9315 0.9396 0.0921; neighbours 2 P at 1.57–1.60 Å
O ×4 at 0.0973 0.4032 0.2506; neighbours 1 P at 1.46 Å, 1 Li at 1.88 Å
O ×4 at 0.7820 0.1442 0.1482; neighbours 1 P at 1.51 Å, 1 Mn at 1.88 Å
O ×4 at 0.7501 0.4255 0.0095; neighbours 1 P at 1.47 Å, 1 Li at 1.87 Å
Volume 215.9 Å³ per formula unit, formation energy −43.00 eV per formula unit


Polymorphs of MnPO4 (±4 kJ/mol)

a) P-1, 72.3 Å³ per formula unit, relative energy 24.1 kJ/mol; a = 4.975 Å, b = 5.064 Å, c = 6.105 Å, α = 79.0 °, β = 88.9 °, γ = 73.4 °
   Mn (0.868, 0.734, 0.297): 5 O at 1.85–2.00 Å
   P (0.291, 0.145, 0.215): 4 O at 1.50–1.58 Å
   O (0.603, 0.077, 0.287): 1 P at 1.54 Å, 1 Mn at 1.85 Å
   O (0.198, 0.885, 0.249): 1 P at 1.50 Å, 1 Mn at 1.99 Å
   O (0.123, 0.349, 0.370): 1 P at 1.58 Å, 2 Mn at 1.97–2.00 Å
   O (0.247, 0.314, 0.977): 1 P at 1.52 Å, 1 Mn at 1.86 Å

b) C2/c, 64.3 Å³ per formula unit, relative energy 0.0 kJ/mol; a = 5.242 Å, b = 7.662 Å, c = 6.430 Å, β = 95.0 °
   Mn (0.500, 0.500, 0.500): 6 O at 1.86–2.29 Å
   P (0.500, 0.153, 0.250): 4 O at 1.52–1.55 Å
   O (0.741, 0.034, 0.266): 1 P at 1.55 Å, 2 Mn at 1.95–2.29 Å
   O (0.497, 0.739, 0.948): 1 P at 1.52 Å, 1 Mn at 1.86 Å

c) P2_1/c, 82.0 Å³ per formula unit, relative energy 40.0 kJ/mol; a = 5.774 Å, b = 7.228 Å, c = 8.876 Å, β = 117.7 °
   Mn (0.676, 0.682, 0.054): 5 O at 1.85–2.10 Å
   P (0.290, 0.960, 0.728): 4 O at 1.50–1.58 Å
   O (0.758, 0.841, 0.234): 1 P at 1.53 Å, 1 Mn at 1.85 Å
   O (0.471, 0.857, 0.885): 1 P at 1.50 Å, 1 Mn at 1.89 Å
   O (0.966, 0.141, 0.373): 1 P at 1.51 Å, 1 Mn at 1.88 Å
   O (0.577, 0.480, 0.891): 1 P at 1.58 Å, 2 Mn at 1.94–2.10 Å

d) Cc, 83.7 Å³ per formula unit, relative energy 93.6 kJ/mol; a = 9.030 Å, b = 4.710 Å, c = 8.816 Å, β = 116.7 °
   Mn (0.008, 0.792, 0.259): 4 O at 1.87 Å
   P (0.124, 0.715, 0.626): 4 O at 1.53 Å
   O (0.609, 0.355, 0.776): 1 P at 1.53 Å, 1 Mn at 1.87 Å
   O (0.982, 0.816, 0.457): 1 P at 1.54 Å, 1 Mn at 1.87 Å
   O (0.114, 0.607, 0.147): 1 P at 1.54 Å, 1 Mn at 1.88 Å
   O (0.285, 0.207, 0.117): 1 P at 1.53 Å, 1 Mn at 1.87 Å


Crystal structures (±0.05 eV per atom)

MnPO4
Space group Cc (No. 9), 24 atoms in the conventional cell
Cell: a = 9.030 Å, b = 4.710 Å, c = 8.816 Å, β = 116.71 °
Mn ×4 at 0.0077 0.7922 0.2594; neighbours 4 O at 1.87 Å
P ×4 at 0.1242 0.7150 0.6265; neighbours 4 O at 1.53 Å
O ×4 at 0.6093 0.3549 0.7759; neighbours 1 P at 1.53 Å, 1 Mn at 1.87 Å
O ×4 at 0.9819 0.8159 0.4573; neighbours 1 P at 1.54 Å, 1 Mn at 1.87 Å
O ×4 at 0.1138 0.6072 0.1466; neighbours 1 P at 1.54 Å, 1 Mn at 1.88 Å
O ×4 at 0.2849 0.2071 0.1174; neighbours 1 P at 1.53 Å, 1 Mn at 1.87 Å
Volume 83.7 Å³ per formula unit, formation energy −13.20 eV per formula unit

LiCoCO4
Space group P2_1/c (No. 14), 28 atoms in the conventional cell
Cell: a = 5.807 Å, b = 5.687 Å, c = 9.572 Å, β = 101.97 °
Li ×4 at 0.1482 0.0758 0.8732; neighbours 4 O at 1.90–2.07 Å
Co ×4 at 0.5886 0.2826 0.8316; neighbours 5 O at 1.76–2.17 Å
C ×4 at 0.2140 0.5920 0.8868; neighbours 3 O at 1.27–1.30 Å
O ×4 at 0.1420 0.6401 0.7536; neighbours 1 C at 1.29 Å, 1 Li at 1.90 Å, 1 Co at 2.07 Å
O ×4 at 0.3000 0.3924 0.9286; neighbours 1 C at 1.27 Å, 1 Li at 2.03 Å, 1 Co at 2.17 Å
O ×4 at 0.2024 0.7436 0.4792; neighbours 1 C at 1.30 Å, 1 Co at 1.97 Å, 1 Li at 2.07 Å
O ×4 at 0.4049 0.0362 0.7732; neighbours 2 Co at 1.76–1.78 Å, 1 Li at 1.94 Å
Volume 77.3 Å³ per formula unit, formation energy −10.91 eV per formula unit

NdSb
Space group P4/mmm (No. 123), 2 atoms in the conventional cell
Cell: a = 4.035 Å, c = 3.375 Å
Nd ×1 at 0.0000 0.0000 0.0000; neighbours 8 Sb at 3.31 Å, 6 Nd at 3.38–4.03 Å
Sb ×1 at 0.5000 0.5000 0.5000; neighbours 8 Nd at 3.31 Å
Volume 54.9 Å³ per formula unit, formation energy −2.31 eV per formula unit


Crystal structures (±3 kJ/mol per atom)

LiMn2P3O10
Space group C2/c (No. 15), 64 atoms in the conventional cell
Cell: a = 14.003 Å, b = 8.466 Å, c = 8.882 Å, β = 122.61 °
Li ×4 at 0.5000 0.5860 0.7500; neighbours 4 O at 1.98–2.00 Å
Mn ×8 at 0.2695 0.5155 0.9580; neighbours 4 O at 2.02–2.08 Å
P ×8 at 0.1244 0.2038 0.1784; neighbours 4 O at 1.51–1.61 Å
P ×4 at 0.0000 0.4310 0.2500; neighbours 4 O at 1.49–1.60 Å
O ×8 at 0.8949 0.5222 0.1302; neighbours 1 P at 1.49 Å, 1 Mn at 2.02 Å
O ×8 at 0.7682 0.2973 0.2083; neighbours 1 P at 1.51 Å, 1 Mn at 2.03 Å
O ×8 at 0.1085 0.1474 0.0047; neighbours 1 P at 1.51 Å, 1 Li at 2.00 Å, 1 Mn at 2.08 Å
O ×8 at 0.8835 0.9344 0.7195; neighbours 1 P at 1.52 Å, 1 Li at 1.98 Å, 1 Mn at 2.03 Å
O ×8 at 0.9826 0.6839 0.8757; neighbours 2 P at 1.60–1.61 Å
Volume 221.7 Å³ per formula unit, formation energy -3806 kJ/mol

Li7Mn4P8O28
Space group Pc (No. 7), 94 atoms in the conventional cell
Cell: a = 11.094 Å, b = 9.772 Å, c = 9.784 Å, β = 103.00 °
Li ×2 at 0.4519 0.0377 0.1146; neighbours 5 O at 1.90–2.29 Å
Li ×2 at 0.5508 0.3347 0.1731; neighbours 4 O at 1.85–2.11 Å
Li ×2 at 0.0363 0.6486 0.0893; neighbours 4 O at 1.90–1.97 Å
Li ×2 at 0.0440 0.3485 0.1443; neighbours 4 O at 1.90–2.31 Å
Li ×2 at 0.9723 0.1382 0.4188; neighbours 4 O at 1.79–1.98 Å
Li ×2 at 0.4441 0.8394 0.3251; neighbours 4 O at 1.87–2.05 Å
Li ×2 at 0.5529 0.5191 0.3908; neighbours 5 O at 1.88–2.46 Å
Mn ×2 at 0.6709 0.8231 0.2041; neighbours 6 O at 1.86–2.16 Å
Mn ×2 at 0.8267 0.5356 0.2510; neighbours 5 O at 2.05–2.27 Å
Mn ×2 at 0.1611 0.0343 0.2326; neighbours 6 O at 2.04–2.60 Å
Mn ×2 at 0.3263 0.3261 0.2929; neighbours 6 O at 2.09–2.23 Å
P ×2 at 0.7532 0.2980 0.0185; neighbours 4 O at 1.50–1.58 Å
P ×2 at 0.8702 0.0398 0.1271; neighbours 4 O at 1.47–1.62 Å
P ×2 at 0.2499 0.8265 0.0571; neighbours 4 O at 1.50–1.62 Å
P ×2 at 0.4346 0.6107 0.1236; neighbours 4 O at 1.50–1.59 Å
P ×2 at 0.5785 0.1038 0.3804; neighbours 4 O at 1.51–1.58 Å
P ×2 at 0.7609 0.3189 0.4389; neighbours 4 O at 1.49–1.60 Å
P ×2 at 0.1139 0.5401 0.3802; neighbours 4 O at 1.49–1.61 Å
P ×2 at 0.2404 0.7969 0.4723; neighbours 4 O at 1.49–1.60 Å
O ×2 at 0.6260 0.3487 0.0227; neighbours 1 P at 1.50 Å, 2 Li at 1.85–1.88 Å
O ×2 at 0.5631 0.9030 0.0317; neighbours 1 P at 1.53 Å, 1 Mn at 1.99 Å, 1 Li at 2.09 Å
O ×2 at 0.7318 0.6626 0.0830; neighbours 1 P at 1.53 Å, 2 Mn at 2.14–2.16 Å
O ×2 at 0.8574 0.3853 0.1010; neighbours 1 P at 1.52 Å, 1 Li at 2.05 Å, 1 Mn at 2.16 Å
O ×2 at 0.7606 0.1524 0.0905; neighbours 2 P at 1.58–1.62 Å
O ×2 at 0.8088 0.9298 0.2002; neighbours 1 P at 1.53 Å, 1 Mn at 1.86 Å
O ×2 at 0.9791 0.1075 0.2290; neighbours 1 P at 1.53 Å, 1 Li at 1.90 Å, 1 Mn at 2.13 Å
O ×2 at 0.0854 0.4808 0.0209; neighbours 1 P at 1.49 Å, 2 Li at 1.90 Å
O ×2 at 0.3032 0.6787 0.1159; neighbours 2 P at 1.59–1.62 Å
O ×2 at 0.1167 0.8240 0.0653; neighbours 1 P at 1.50 Å, 2 Li at 1.93–1.97 Å, 1 Mn at 2.60 Å
O ×2 at 0.2102 0.2172 0.1186; neighbours 1 P at 1.55 Å, 2 Mn at 2.17–2.24 Å, 1 Li at 2.31 Å
O ×2 at 0.4325 0.4757 0.1992; neighbours 1 P at 1.51 Å, 2 Li at 1.96–2.09 Å, 1 Mn at 2.20 Å
O ×2 at 0.3205 0.9300 0.1630; neighbours 1 P at 1.53 Å, 2 Li at 1.94–2.05 Å, 1 Mn at 2.27 Å
O ×2 at 0.5278 0.7061 0.2190; neighbours 1 P at 1.54 Å, 1 Mn at 1.99 Å, 2 Li at 2.02–2.46 Å
O ×2 at 0.4859 0.1916 0.2802; neighbours 1 P at 1.52 Å, 2 Li at 1.98–2.18 Å, 1 Mn at 2.23 Å
O ×2 at 0.6898 0.4218 0.3326; neighbours 1 P at 1.53 Å, 2 Li at 1.98–2.11 Å, 1 Mn at 2.17 Å
O ×2 at 0.5797 0.9621 0.3186; neighbours 1 P at 1.51 Å, 2 Li at 1.94–2.29 Å, 1 Mn at 2.15 Å
O ×2 at 0.7682 0.7176 0.3658; neighbours 1 P at 1.55 Å, 2 Mn at 1.99–2.27 Å
O ×2 at 0.7093 0.1710 0.3852; neighbours 2 P at 1.58 Å
O ×2 at 0.8948 0.3184 0.4370; neighbours 1 P at 1.49 Å, 2 Li at 1.93–1.98 Å
O ×2 at 0.9034 0.0011 0.4958; neighbours 1 P at 1.47 Å, 1 Li at 1.79 Å
O ×2 at 0.0057 0.6005 0.2722; neighbours 1 P at 1.53 Å, 1 Li at 1.95 Å, 1 Mn at 2.05 Å
O ×2 at 0.1617 0.4144 0.3187; neighbours 1 P at 1.52 Å, 1 Li at 2.01 Å, 1 Mn at 2.09 Å
O ×2 at 0.2255 0.6484 0.4007; neighbours 2 P at 1.60 Å
O ×2 at 0.2735 0.1569 0.4114; neighbours 1 P at 1.52 Å, 2 Mn at 2.17–2.25 Å
O ×2 at 0.1512 0.8931 0.3835; neighbours 1 P at 1.49 Å, 1 Mn at 2.04 Å
O ×2 at 0.4529 0.4033 0.4773; neighbours 1 P at 1.50 Å, 1 Li at 1.91 Å, 1 Mn at 2.16 Å
O ×2 at 0.3757 0.8286 0.4826; neighbours 1 P at 1.51 Å, 2 Li at 1.87–1.90 Å
Volume 516.7 Å³ per formula unit, formation energy -11579 kJ/mol

LiMn2P4O14
Space group P1 (No. 1), 21 atoms in the conventional cell
Cell: a = 4.897 Å, b = 6.193 Å, c = 8.701 Å, α = 102.63 °, β = 101.45 °, γ = 103.55 °
Li ×1 at 0.8581 0.3486 0.0469; neighbours 4 O at 1.89–2.29 Å
Mn ×1 at 0.2947 0.7741 0.3737; neighbours 6 O at 1.82–2.07 Å
Mn ×1 at 0.7143 0.2427 0.6373; neighbours 6 O at 1.83–2.27 Å
P ×1 at 0.1265 0.2352 0.3697; neighbours 4 O at 1.48–1.59 Å
P ×1 at 0.2598 0.1828 0.8640; neighbours 4 O at 1.47–1.64 Å
P ×1 at 0.7488 0.8155 0.1401; neighbours 4 O at 1.45–1.63 Å
P ×1 at 0.8688 0.7687 0.6279; neighbours 4 O at 1.49–1.57 Å
O ×1 at 0.2813 0.4606 0.3437; neighbours 1 P at 1.51 Å, 1 Mn at 1.89 Å
O ×1 at 0.3465 0.0971 0.4044; neighbours 1 P at 1.55 Å, 2 Mn at 1.91–2.27 Å
O ×1 at 0.4085 0.2196 0.7306; neighbours 1 P at 1.52 Å, 1 Mn at 1.83 Å
O ×1 at 0.9994 0.6995 0.1843; neighbours 1 P at 1.59 Å, 1 Mn at 1.85 Å, 1 Li at 2.11 Å
O ×1 at 0.6078 0.7352 0.9663; neighbours 1 P at 1.45 Å
O ×1 at 0.0383 0.7482 0.5008; neighbours 1 P at 1.51 Å, 1 Mn at 1.83 Å
O ×1 at 0.0799 0.9078 0.7980; neighbours 2 P at 1.56–1.64 Å
O ×1 at 0.9202 0.0911 0.1942; neighbours 2 P at 1.59–1.63 Å, 1 Li at 2.29 Å
O ×1 at 0.9586 0.2573 0.4940; neighbours 1 P at 1.48 Å, 1 Mn at 1.89 Å
O ×1 at 0.4558 0.2288 0.0272; neighbours 1 P at 1.47 Å, 1 Li at 1.89 Å
O ×1 at 0.0123 0.2945 0.8562; neighbours 1 P at 1.53 Å, 1 Li at 1.95 Å, 1 Mn at 2.07 Å
O ×1 at 0.5752 0.7919 0.2644; neighbours 1 P at 1.51 Å, 1 Mn at 1.82 Å
O ×1 at 0.6392 0.8981 0.5818; neighbours 1 P at 1.57 Å, 2 Mn at 2.01–2.07 Å
O ×1 at 0.7047 0.5430 0.6432; neighbours 1 P at 1.49 Å, 1 Mn at 1.86 Å
Volume 241.5 Å³ per formula unit, formation energy -4628 kJ/mol

Li2MnP2O7
Space group Ima2 (No. 46), 48 atoms in the conventional cell
Cell: a = 12.722 Å, b = 6.176 Å, c = 7.318 Å
Li ×8 at 0.4817 0.2473 0.7587; neighbours 4 O at 2.02–2.06 Å
Mn ×4 at 0.2500 0.2980 0.2001; neighbours 4 O at 2.03–2.07 Å
P ×8 at 0.6366 0.4069 0.5053; neighbours 4 O at 1.49–1.62 Å
O ×4 at 0.7500 0.2865 0.5085; neighbours 2 P at 1.62 Å
O ×8 at 0.5530 0.2612 0.0117; neighbours 1 P at 1.49 Å, 2 Li at 2.02–2.06 Å
O ×8 at 0.3667 0.0364 0.8271; neighbours 1 P at 1.53 Å, 1 Li at 2.02 Å, 1 Mn at 2.03 Å
O ×8 at 0.3635 0.4391 0.6686; neighbours 1 P at 1.53 Å, 1 Li at 2.02 Å, 1 Mn at 2.07 Å
Volume 143.7 Å³ per formula unit, formation energy -2883 kJ/mol